Crystal structures (calculated, ±1.2 kcal/mol per atom)

NdFe2Ge2
Space group I4/mmm (No. 139), 10 atoms in the conventional cell
Cell: a = 3.992 Å, c = 10.752 Å
Nd ×2 at 0.5000 0.5000 0.5000; neighbours 8 Ge at 3.10 Å, 8 Fe at 3.35 Å, 4 Nd at 3.99 Å
Fe ×4 at 0.5000 0.0000 0.7500; neighbours 4 Ge at 2.44 Å, 4 Fe at 2.82 Å, 4 Nd at 3.35 Å
Ge ×4 at 0.0000 0.0000 0.6190; neighbours 4 Fe at 2.44 Å, 1 Ge at 2.56 Å, 4 Nd at 3.10 Å
Volume 85.7 Å³ per formula unit, formation energy -61 kcal/mol
Same arrangement of atoms: UMn2Si2, PrAg2Ge2, YMn2Si2, CeCr2Si2

Sr7MnN6
Space group P2/c (No. 13), 56 atoms in the conventional cell
Cell: a = 11.603 Å, b = 6.608 Å, c = 13.552 Å, β = 90.17 °
Sr ×4 at 0.5397 0.7319 0.9784; neighbours 5 N at 2.56–3.43 Å
Sr ×4 at 0.9605 0.7624 0.4767; neighbours 5 N at 2.54–3.02 Å
Sr ×4 at 0.7243 0.8562 0.6237; neighbours 5 N at 2.52–3.25 Å
Sr ×4 at 0.7683 0.6483 0.1242; neighbours 5 N at 2.57–2.74 Å
Sr ×4 at 0.7953 0.6111 0.8749; neighbours 5 N at 2.45–2.90 Å
Sr ×4 at 0.7030 0.8861 0.3673; neighbours 6 N at 2.54–3.28 Å
Sr ×2 at 0.5000 0.4529 0.7500; neighbours 4 N at 2.59–2.64 Å
Sr ×2 at 0.0000 0.0642 0.2500; neighbours 4 N at 2.62–2.73 Å
Mn ×2 at 0.5000 0.9443 0.7500; neighbours 4 N at 1.99–2.01 Å
Mn ×2 at 0.0000 0.5725 0.2500; neighbours 4 N at 1.81 Å
N ×4 at 0.6311 0.7613 0.7873; neighbours 1 Mn at 2.01 Å, 5 Sr at 2.45–2.81 Å
N ×4 at 0.8813 0.7361 0.2875; neighbours 1 Mn at 1.82 Å, 5 Sr at 2.54–2.77 Å
N ×4 at 0.6658 0.5974 0.4968; neighbours 6 Sr at 2.52–2.65 Å
N ×4 at 0.8391 0.9076 0.9968; neighbours 6 Sr at 2.54–2.72 Å
N ×4 at 0.9570 0.5873 0.6479; neighbours 1 Mn at 1.81 Å, 6 Sr at 2.59–3.25 Å
N ×4 at 0.5713 0.8691 0.1529; neighbours 1 Mn at 1.99 Å, 7 Sr at 2.56–3.43 Å
Volume 259.8 Å³ per formula unit, formation energy -208 kcal/mol

ZnSO11
Space group P1 (No. 1), 52 atoms in the conventional cell
Cell: a = 6.866 Å, b = 10.033 Å, c = 11.976 Å, α = 90.27 °, β = 92.10 °, γ = 94.76 °
Zn ×1 at 0.3962 0.8560 0.7907; neighbours 5 O at 2.00–2.29 Å
Zn ×1 at 0.0643 0.1536 0.3114; neighbours 5 O at 2.01–2.29 Å
Zn ×1 at 0.3911 0.3548 0.6919; neighbours 5 O at 2.00–2.25 Å
Zn ×1 at 0.1096 0.6561 0.2226; neighbours 5 O at 2.01–2.33 Å
S ×1 at 0.3962 0.6058 0.7391; neighbours 4 O at 1.48 Å
S ×1 at 0.0911 0.4074 0.2736; neighbours 4 O at 1.48 Å
S ×1 at 0.3776 0.1037 0.7420; neighbours 4 O at 1.48 Å
S ×1 at 0.0853 0.9074 0.2587; neighbours 4 O at 1.48 Å
O ×1 at 0.0705 0.4995 0.0001; neighbours 2 O at 1.25–1.29 Å
O ×1 at 0.5555 0.4975 0.4886; neighbours 2 O at 1.24–1.30 Å
O ×1 at 0.9890 0.9861 0.5227; neighbours 2 O at 1.24–1.29 Å
O ×1 at 0.4056 0.0139 0.0075; neighbours 2 O at 1.24–1.29 Å
O ×1 at 0.9445 0.6652 0.5667; neighbours 1 O at 1.21 Å
O ×1 at 0.5523 0.3634 0.0556; neighbours 1 O at 1.21 Å
O ×1 at 0.9880 0.1042 0.9759; neighbours 1 O at 1.21 Å
O ×1 at 0.5721 0.8836 0.4538; neighbours 1 O at 1.21 Å
O ×1 at 0.4789 0.9070 0.9739; neighbours 1 O at 1.29 Å, 1 Zn at 2.29 Å
O ×1 at 0.9372 0.0960 0.4798; neighbours 1 O at 1.29 Å, 1 Zn at 2.29 Å
O ×1 at 0.4839 0.3786 0.5144; neighbours 1 O at 1.30 Å, 1 Zn at 2.25 Å
O ×1 at 0.2072 0.5702 0.0549; neighbours 1 O at 1.29 Å, 1 Zn at 2.33 Å
O ×1 at 0.2360 0.0006 0.3166; neighbours 1 S at 1.49 Å, 1 Zn at 2.01 Å
O ×1 at 0.2172 0.0061 0.7776; neighbours 1 S at 1.49 Å, 1 Zn at 2.02 Å
O ×1 at 0.9290 0.4866 0.2341; neighbours 1 S at 1.48 Å, 1 Zn at 2.03 Å
O ×1 at 0.5679 0.5267 0.7329; neighbours 1 S at 1.48 Å, 1 Zn at 2.07 Å
O ×1 at 0.3826 0.6697 0.8508; neighbours 1 S at 1.49 Å, 1 Zn at 2.00 Å
O ×1 at 0.0476 0.3355 0.3792; neighbours 1 S at 1.49 Å, 1 Zn at 2.01 Å
O ×1 at 0.3298 0.1644 0.6323; neighbours 1 S at 1.49 Å, 1 Zn at 2.04 Å
O ×1 at 0.1651 0.8409 0.1606; neighbours 1 S at 1.49 Å, 1 Zn at 2.01 Å
O ×1 at 0.2259 0.5071 0.7143; neighbours 1 S at 1.49 Å, 1 Zn at 2.00 Å
O ×1 at 0.2617 0.5081 0.2886; neighbours 1 S at 1.49 Å, 1 Zn at 2.03 Å
O ×1 at 0.5500 0.0245 0.7384; neighbours 1 S at 1.48 Å, 1 Zn at 2.03 Å
O ×1 at 0.9260 0.9920 0.2271; neighbours 1 S at 1.48 Å, 1 Zn at 2.05 Å
O ×1 at 0.1243 0.4174 0.9318; neighbours 1 O at 1.25 Å
O ×1 at 0.6326 0.5078 0.3967; neighbours 1 O at 1.24 Å
O ×1 at 0.9201 0.9559 0.6145; neighbours 1 O at 1.24 Å
O ×1 at 0.4529 0.0515 0.1043; neighbours 1 O at 1.24 Å
O ×1 at 0.9506 0.7505 0.8574; neighbours 1 O at 1.21 Å
O ×1 at 0.6417 0.1739 0.3275; neighbours 1 O at 1.21 Å
O ×1 at 0.8942 0.3366 0.6238; neighbours 1 O at 1.21 Å
O ×1 at 0.5951 0.6807 0.1573; neighbours 1 O at 1.21 Å
O ×1 at 0.0180 0.7947 0.3307; neighbours 1 S at 1.48 Å, 1 Zn at 2.05 Å
O ×1 at 0.4118 0.2198 0.8190; neighbours 1 S at 1.48 Å, 1 Zn at 2.05 Å
O ×1 at 0.1250 0.3004 0.1932; neighbours 1 S at 1.48 Å, 1 Zn at 2.08 Å
O ×1 at 0.4035 0.7193 0.6608; neighbours 1 S at 1.48 Å, 1 Zn at 2.07 Å
O ×1 at 0.8237 0.8241 0.8375; neighbours 1 O at 1.21 Å
O ×1 at 0.5255 0.2419 0.2825; neighbours 1 O at 1.21 Å
O ×1 at 0.8155 0.2893 0.7049; neighbours 1 O at 1.21 Å
O ×1 at 0.7384 0.7065 0.1036; neighbours 1 O at 1.21 Å
O ×1 at 0.0321 0.5967 0.5062; neighbours 1 O at 1.21 Å
O ×1 at 0.6276 0.4291 0.9823; neighbours 1 O at 1.21 Å
O ×1 at 0.8295 0.1445 0.9886; neighbours 1 O at 1.21 Å
O ×1 at 0.5027 0.7875 0.4010; neighbours 1 O at 1.21 Å
Volume 205.4 Å³ per formula unit, formation energy -180 kcal/mol

Sr2MgCoWO6
Space group P-1 (No. 2), 11 atoms in the conventional cell
Cell: a = 5.276 Å, b = 5.616 Å, c = 5.997 Å, α = 115.53 °, β = 106.17 °, γ = 94.43 °
Sr ×2 at 0.3174 0.7821 0.5950; neighbours 7 O at 2.42–3.31 Å
Mg ×1 at 0.0000 0.5000 0.0000; neighbours 6 O at 2.01–2.16 Å
Co ×1 at 0.0000 0.0000 0.0000; neighbours 4 O at 1.93–2.35 Å
W ×1 at 0.5000 0.5000 0.0000; neighbours 6 O at 1.89–2.05 Å
O ×2 at 0.3264 0.8088 0.1796; neighbours 1 Mg at 2.01 Å, 1 W at 2.05 Å, 1 Co at 2.35 Å, 2 Sr at 2.42–2.57 Å
O ×2 at 0.8153 0.6197 0.3002; neighbours 1 W at 1.89 Å, 1 Mg at 2.16 Å, 3 Sr at 2.57–3.31 Å
O ×2 at 0.2814 0.3221 0.1450; neighbours 1 Co at 1.93 Å, 1 W at 2.05 Å, 1 Mg at 2.05 Å, 2 Sr at 2.53–2.76 Å
Volume 150.0 Å³ per formula unit, formation energy -595 kcal/mol